# CoSeO3 polymorphs (computed, machine-learned potential, ±7 meV/atom)

A) C2/c, 67.3 Å³ per formula unit, energy above the lowest 0 meV/atom; a = 15.574 Å, b = 9.909 Å, c = 14.889 Å, β = 110.5 °
   Co: 6 O at 2.02–2.35 Å
   Se: 3 O at 1.66–1.77 Å
   O: 1 Se at 1.66–1.77 Å, 1 to 3 Co at 2.02–2.35 Å
B) Pnma, 55.8 Å³ per formula unit, energy above the lowest 2 meV/atom; a = 5.912 Å, b = 7.554 Å, c = 4.996 Å
   Co: 6 O at 2.08–2.19 Å
   Se: 3 O at 1.71 Å
   O: 1 Se at 1.71 Å, 2 Co at 2.08–2.19 Å

---

# Co–Se compounds (±3 kJ/mol per atom of the compound)

| compound | Se per Co | formation energy per Co (kJ/mol) | formation energy per Se (kJ/mol) |
| --- | --- | --- | --- |
| Co3Se4 | 1.33 | -87 | -65 |
| CoSe2 | 2.00 | -119 | -60 |

Co3Se4 + 2 Se -> 3 CoSe2: -96 ± 30 kJ/mol, or -48 per Se

---

# Relaxed crystal structures (±1.2 kcal/mol per atom)

### CoSe2
Space group Pnnm (No. 58), 6 atoms in the conventional cell
Cell: a = 4.827 Å, b = 5.827 Å, c = 3.637 Å
Co ×2 at 0.5000 0.5000 0.5000; neighbours 6 Se at 2.40–2.42 Å
Se ×4 at 0.7054 0.8748 0.5000; neighbours 3 Co at 2.40–2.42 Å, 1 Se at 2.46 Å
Volume 51.2 Å³ per formula unit, formation energy -28 kcal/mol

### LiCr2P3S12
Space group P2_1/c (No. 14), 72 atoms in the conventional cell
Cell: a = 9.889 Å, b = 11.064 Å, c = 19.103 Å, β = 121.09 °
Li ×4 at 0.2894 0.4270 0.0464; neighbours 5 S at 2.46–2.81 Å
Cr ×4 at 0.5193 0.7797 0.1095; neighbours 6 S at 2.22–2.46 Å
Cr ×4 at 0.1024 0.2574 0.2068; neighbours 6 S at 2.22–2.46 Å
P ×4 at 0.7977 0.2345 0.0473; neighbours 4 S at 2.02–2.06 Å
P ×4 at 0.8297 0.6811 0.1221; neighbours 4 S at 1.94–2.10 Å
P ×4 at 0.5883 0.8667 0.2768; neighbours 4 S at 1.95–2.09 Å
S ×4 at 0.2880 0.6683 0.0595; neighbours 1 P at 2.06 Å, 1 Cr at 2.33 Å, 1 Li at 2.68 Å
S ×4 at 0.6122 0.1263 0.0210; neighbours 1 P at 2.02 Å, 1 Cr at 2.38 Å
S ×4 at 0.6094 0.6113 0.0624; neighbours 1 P at 2.02 Å, 1 Cr at 2.43 Å, 1 Li at 2.77 Å
S ×4 at 0.0017 0.1453 0.0839; neighbours 1 P at 2.02 Å, 1 Cr at 2.37 Å
S ×4 at 0.9429 0.6781 0.0639; neighbours 1 P at 1.94 Å, 1 Li at 2.46 Å
S ×4 at 0.4814 0.9476 0.1612; neighbours 1 P at 2.09 Å, 1 Cr at 2.22 Å
S ×4 at 0.8608 0.3527 0.1416; neighbours 1 P at 2.05 Å, 1 Cr at 2.30 Å
S ×4 at 0.1890 0.4314 0.1598; neighbours 1 P at 2.02 Å, 1 Cr at 2.46 Å, 1 Li at 2.81 Å
S ×4 at 0.7896 0.8496 0.1572; neighbours 1 P at 2.09 Å, 2 Cr at 2.46 Å
S ×4 at 0.5400 0.3791 0.1732; neighbours 1 P at 1.95 Å, 1 Li at 2.47 Å
S ×4 at 0.6255 0.6940 0.2455; neighbours 1 P at 2.09 Å, 2 Cr at 2.43–2.46 Å
S ×4 at 0.9413 0.5982 0.2372; neighbours 1 P at 2.10 Å, 1 Cr at 2.22 Å
Volume 447.4 Å³ per formula unit, formation energy -193 kcal/mol

### B9H11
Space group P2_1/c (No. 14), 160 atoms in the conventional cell
Cell: a = 8.998 Å, b = 12.883 Å, c = 12.293 Å, β = 110.00 °
B ×4 at 0.9592 0.7274 0.7640; neighbours 1 H at 1.18 Å, 5 B at 1.74–1.78 Å
B ×4 at 0.1301 0.7809 0.8710; neighbours 1 H at 1.18 Å, 5 B at 1.72–1.79 Å
B ×4 at 0.9541 0.8547 0.8182; neighbours 1 H at 1.18 Å, 5 B at 1.75–1.78 Å
B ×4 at 0.7796 0.7817 0.7680; neighbours 1 H at 1.19 Å, 5 B at 1.73–1.83 Å
B ×4 at 0.0703 0.6502 0.8790; neighbours 2 H at 1.18–1.31 Å, 4 B at 1.74–1.97 Å
B ×4 at 0.1512 0.7277 0.0037; neighbours 3 H at 1.18–1.32 Å, 3 B at 1.72–1.78 Å
B ×4 at 0.0547 0.8501 0.9678; neighbours 2 H at 1.18–1.32 Å, 4 B at 1.75–1.94 Å
B ×4 at 0.8264 0.8557 0.8983; neighbours 2 H at 1.18–1.31 Å, 4 B at 1.75–1.94 Å
B ×4 at 0.7343 0.7321 0.8834; neighbours 2 H at 1.34 Å, 5 B at 1.73–1.80 Å
B ×4 at 0.8372 0.6483 0.8153; neighbours 7 B at 1.76–1.97 Å
B ×4 at 0.7752 0.5198 0.8256; neighbours 1 H at 1.18 Å, 5 B at 1.74–1.79 Å
B ×4 at 0.5787 0.4887 0.7343; neighbours 1 H at 1.18 Å, 5 B at 1.72–1.80 Å
B ×4 at 0.6153 0.5267 0.8793; neighbours 1 H at 1.18 Å, 5 B at 1.75–1.78 Å
B ×4 at 0.7796 0.6080 0.9379; neighbours 1 H at 1.18 Å, 5 B at 1.73–1.83 Å
B ×4 at 0.7067 0.5647 0.6837; neighbours 2 H at 1.18–1.31 Å, 4 B at 1.74–1.96 Å
B ×4 at 0.5013 0.5893 0.6403; neighbours 3 H at 1.18–1.33 Å, 3 B at 1.72–1.79 Å
B ×4 at 0.4539 0.5817 0.7699; neighbours 2 H at 1.18–1.32 Å, 4 B at 1.76–1.94 Å
B ×4 at 0.5827 0.6565 0.9071; neighbours 2 H at 1.18–1.31 Å, 4 B at 1.75–1.94 Å
H ×4 at 0.9657 0.7039 0.6727; neighbours 1 B at 1.18 Å
H ×4 at 0.2415 0.8061 0.8469; neighbours 1 B at 1.18 Å
H ×4 at 0.9563 0.9349 0.7716; neighbours 1 B at 1.18 Å
H ×4 at 0.6765 0.8049 0.6815; neighbours 1 B at 1.19 Å
H ×4 at 0.1359 0.5744 0.8656; neighbours 1 B at 1.18 Å
H ×4 at 0.2671 0.7106 0.0833; neighbours 1 B at 1.18 Å
H ×4 at 0.1147 0.9225 0.0247; neighbours 1 B at 1.18 Å
H ×4 at 0.7580 0.9313 0.9076; neighbours 1 B at 1.18 Å
H ×4 at 0.8122 0.7904 0.9757; neighbours 2 B at 1.31–1.34 Å
H ×4 at 0.5758 0.7401 0.8453; neighbours 2 B at 1.31–1.34 Å
H ×4 at 0.8740 0.4550 0.8452; neighbours 1 B at 1.18 Å
H ×4 at 0.5432 0.4015 0.7072; neighbours 1 B at 1.18 Å
H ×4 at 0.5853 0.4676 0.9426; neighbours 1 B at 1.18 Å
H ×4 at 0.8687 0.5959 0.0335; neighbours 1 B at 1.18 Å
H ×4 at 0.7652 0.5397 0.6150; neighbours 1 B at 1.18 Å
H ×4 at 0.4103 0.5876 0.5447; neighbours 1 B at 1.18 Å
H ×4 at 0.3203 0.5682 0.7610; neighbours 1 B at 1.18 Å
H ×4 at 0.5284 0.6795 0.9788; neighbours 1 B at 1.18 Å
H ×4 at 0.0628 0.6431 0.9835; neighbours 2 B at 1.31 Å
H ×4 at 0.0495 0.7773 0.0416; neighbours 2 B at 1.32 Å
H ×4 at 0.6223 0.6478 0.6415; neighbours 2 B at 1.31 Å
H ×4 at 0.4539 0.6598 0.7004; neighbours 2 B at 1.32 Å
Volume 167.4 Å³ per formula unit, formation energy -30 kcal/mol

### Nb2O5
Space group P2_1/m (No. 11), 14 atoms in the conventional cell
Cell: a = 6.616 Å, b = 3.807 Å, c = 7.004 Å, β = 90.27 °
Nb ×2 at 0.3050 0.7500 0.5994; neighbours 6 O at 1.78–2.40 Å
Nb ×2 at 0.7673 0.7500 0.8014; neighbours 6 O at 1.70–2.45 Å
O ×2 at 0.3588 0.2500 0.5283; neighbours 4 Nb at 2.00–2.45 Å
O ×2 at 0.0472 0.7500 0.6728; neighbours 2 Nb at 1.78–2.06 Å
O ×2 at 0.7543 0.2500 0.7062; neighbours 3 Nb at 2.02–2.17 Å
O ×2 at 0.4658 0.7500 0.8144; neighbours 2 Nb at 1.84–2.00 Å
O ×2 at 0.8302 0.7500 0.0374; neighbours 1 Nb at 1.70 Å
Volume 88.2 Å³ per formula unit, formation energy -449 kcal/mol

---

CoH2SeO5
Space group C2/c (No. 15), 36 atoms in the conventional cell
Cell: a = 7.028 Å, b = 8.001 Å, c = 7.545 Å, β = 116.84 °
Co ×4 at 0.7500 0.7500 0.5000
H ×8 at 0.5784 0.4526 0.7007
Se ×4 at 0.0000 0.5875 0.2500
O ×4 at 0.5000 0.6204 0.2500
O ×8 at 0.0110 0.7029 0.0772
O ×8 at 0.7149 0.9698 0.3482
Volume 94.6 Å³ per formula unit, formation energy −226 kcal/mol

CoH2SeO4
Space group P2_1/c (No. 14), 32 atoms in the conventional cell
Cell: a = 5.649 Å, b = 4.741 Å, c = 13.366 Å, β = 102.75 °
Co ×4 at 0.2393 0.6832 0.7334
H ×4 at 0.7016 0.7394 0.8737
H ×4 at 0.0237 0.1988 0.1108
Se ×4 at 0.3299 0.2332 0.3988
O ×4 at 0.8211 0.8907 0.8883
O ×4 at 0.4860 0.9094 0.6758
O ×4 at 0.3083 0.5737 0.3691
O ×4 at 0.0685 0.0905 0.3255
Volume 87.3 Å³ per formula unit, formation energy −208 kcal/mol

---

# Median bond lengths in relaxed crystals

| bond | neighbours | average length, median (Å) | average length, middle 80% (Å) | crystals | example |
| --- | --- | --- | --- | --- | --- |
| Co(II)–Se | 4 | 2.46 | 2.43–2.51 | 9 | Cs2CoSe2 |

---

# NaCo2H3Se2O10 polymorphs (±12 kJ/mol)

A) P-1, 191.4 Å³ per formula unit, energy above the lowest 0.3 kJ/mol
   Na: 8 O at 2.40–2.97 Å
   Co: 6 O at 1.99–2.16 Å
   H: 1 O at 0.97–1.06 Å
   Se: 4 O at 1.61–1.67 Å
   O: 0 to 1 Se at 1.61–1.67 Å, 0 to 2 Co at 1.99–2.16 Å, 0 to 1 Na at 2.40–2.97 Å, 0 to 2 H at 0.97–1.06 Å

B) Cm, 191.6 Å³ per formula unit, energy above the lowest 0.0 kJ/mol
   Na: 8 O at 2.41–2.99 Å
   Co: 6 O at 1.99–2.15 Å
   H: 1 O at 0.97–1.05 Å
   Se: 4 O at 1.61–1.67 Å
   O: 0 to 1 Se at 1.61–1.67 Å, 0 to 2 Co at 1.99–2.15 Å, 0 to 1 Na at 2.41–2.99 Å, 0 to 2 H at 0.97–1.05 Å

C) P1, 250.1 Å³ per formula unit, energy above the lowest 659.4 kJ/mol
   Na: 5 O at 2.27–2.41 Å
   Co: 5 O at 1.79–2.12 Å
   H: 0 to 1 O at 0.98 Å
   Se: 3 O at 1.65–1.80 Å
   O: 0 to 1 H at 0.98 Å, 0 to 2 Co at 1.79–2.12 Å, 0 to 1 Na at 2.27–2.41 Å, 0 to 1 Se at 1.65–1.80 Å, 0 to 1 O at 1.21 Å

---

# Mixtures of solids and their lowest-energy products at 0 K

Cr2Se3 + 2 Y = 2 Cr + Y2Se3
Formation energies (kcal/mol): Cr2Se3 -83; Y 0; Cr 0; Y2Se3 -253.
ΔE = 2×(0) + 1×(-253) − 1×(-83) − 2×(0) = -170 ± 6 kcal/mol

BiI3 + SnI4: no products of lower energy found

2 CuSe + Mo = 2 Cu + MoSe2
Formation energies (kcal/mol): CuSe -10; Mo 0; Cu 0; MoSe2 -53.
ΔE = 2×(0) + 1×(-53) − 2×(-10) − 1×(0) = -33 ± 4 kcal/mol

Hg2Cl2 + NiCl2: no products of lower energy found

AgCl + HgCl2: no products of lower energy found

3 SnSe + 2 Tm = 3 Sn + Tm2Se3
Formation energies (kcal/mol): SnSe -23; Tm 0; Sn 0; Tm2Se3 -246.
ΔE = 3×(0) + 1×(-246) − 3×(-23) − 2×(0) = -177 ± 7 kcal/mol

RuTe2 + Bi2Te3: no products of lower energy found

GeBr2 + TlBr = TlGeBr3
Formation energies (kcal/mol): GeBr2 -40; TlBr -39; TlGeBr3 -83.
ΔE = 1×(-83) − 1×(-40) − 1×(-39) = -4 ± 0.8 kcal/mol

---

# Isostructural LCu3CrSe4, L = Ca, Sr and Ba, R3m (No. 160) (±3 kJ/mol per atom)

{"compound": "CaCu3CrSe4", "a (Å)": "8.525", "c (Å)": "8.960", "L–Se distance (Å)": "2.88", "formation energy (kJ/mol)": "-592"}
{"compound": "SrCu3CrSe4", "a (Å)": "8.679", "c (Å)": "9.131", "L–Se distance (Å)": "2.97", "formation energy (kJ/mol)": "-617"}
{"compound": "BaCu3CrSe4", "a (Å)": "8.845", "c (Å)": "9.361", "L–Se distance (Å)": "3.07", "formation energy (kJ/mol)": "-626"}

---

# Mixtures of solids and their lowest-energy products at 0 K

Cr2Se3 + 3 Mg -> 2 Cr + 3 MgSe   -532 ± 30 kJ/mol
DyCl3 + MgCl2: no products of lower energy found
2 In2S3 + 3 Th -> 4 In + 3 ThS2   -1286 ± 110 kJ/mol
AlI3 + PbI2: no products of lower energy found